## Crystal structures (computed, ±0.03 eV/atom)

Sr3Ga3TaSi2O14
Space group P321 (No. 150), 23 atoms in the conventional cell
Cell: a = 8.266 Å, c = 5.060 Å
Sr ×3 at 0.5716 0.5716 0.5000; neighbours 8 O at 2.49–2.90 Å
Ta ×1 at 0.0000 0.0000 0.5000; neighbours 6 O at 1.98 Å
Ga ×3 at 0.2542 0.2542 0.0000; neighbours 4 O at 1.82–1.85 Å
Si ×2 at 0.3333 0.6667 0.0367; neighbours 4 O at 1.59–1.64 Å
O ×6 at 0.0934 0.2217 0.7317; neighbours 1 Ga at 1.82 Å, 1 Ta at 1.98 Å, 1 Sr at 2.49 Å
O ×6 at 0.3072 0.4739 0.1704; neighbours 1 Si at 1.64 Å, 1 Ga at 1.85 Å, 2 Sr at 2.54–2.90 Å
O ×2 at 0.3333 0.6667 0.7219; neighbours 1 Si at 1.59 Å, 3 Sr at 2.70 Å
Volume 299.4 Å³ per formula unit, formation energy -3.055 eV/atom

Sm3GaO6
Space group Cmc2_1 (No. 36), 40 atoms in the conventional cell
Cell: a = 9.025 Å, b = 11.327 Å, c = 5.490 Å
Sm ×4 at 0.5000 0.1042 0.0758; neighbours 7 O at 2.31–2.48 Å
Sm ×8 at 0.8072 0.8941 0.0334; neighbours 7 O at 2.24–2.62 Å
Ga ×4 at 0.5000 0.3075 0.4981; neighbours 4 O at 1.84–1.87 Å
O ×4 at 0.5000 0.2851 0.8292; neighbours 1 Ga at 1.84 Å, 3 Sm at 2.41–2.46 Å
O ×4 at 0.5000 0.4587 0.3631; neighbours 1 Ga at 1.87 Å, 4 Sm at 2.59–2.62 Å
O ×8 at 0.6596 0.9853 0.3032; neighbours 4 Sm at 2.24–2.33 Å
O ×8 at 0.3446 0.7623 0.8260; neighbours 1 Ga at 1.87 Å, 3 Sm at 2.32–2.48 Å
Volume 140.3 Å³ per formula unit, formation energy -3.438 eV/atom

Sm3Ga5O12
Space group Ia-3d (No. 230), 160 atoms in the conventional cell
Cell: a = 12.381 Å
Sm ×24 at 0.2500 0.3750 0.5000; neighbours 8 O at 2.38–2.48 Å
Ga ×24 at 0.7500 0.1250 0.0000; neighbours 4 O at 1.85 Å
Ga ×16 at 0.0000 0.5000 0.0000; neighbours 6 O at 1.99 Å
O ×96 at 0.3510 0.0291 0.5536; neighbours 2 Ga at 1.85–1.99 Å, 2 Sm at 2.38–2.48 Å
Volume 237.2 Å³ per formula unit, formation energy -2.918 eV/atom

SrSmGa3O7
Space group Cmm2 (No. 35), 48 atoms in the conventional cell
Cell: a = 11.187 Å, b = 11.318 Å, c = 5.244 Å
Sr ×4 at 0.0000 0.6619 0.5080; neighbours 8 O at 2.52–2.94 Å
Sm ×4 at 0.1611 0.0000 0.4880; neighbours 8 O at 2.32–2.88 Å
Ga ×4 at 0.7500 0.2500 0.0038; neighbours 4 O at 1.82–1.84 Å
Ga ×4 at 0.0000 0.8589 0.9641; neighbours 4 O at 1.81–1.84 Å
Ga ×4 at 0.3522 0.0000 0.0353; neighbours 4 O at 1.79–1.86 Å
O ×8 at 0.1268 0.7917 0.7956; neighbours 2 Ga at 1.82–1.84 Å, 1 Sr at 2.54 Å, 1 Sm at 2.88 Å
O ×8 at 0.2800 0.1230 0.2131; neighbours 2 Ga at 1.84–1.86 Å, 1 Sm at 2.40 Å, 1 Sr at 2.94 Å
O ×2 at 0.0000 0.5000 0.1766; neighbours 2 Ga at 1.81 Å, 2 Sr at 2.52 Å
O ×2 at 0.0000 0.0000 0.7883; neighbours 2 Ga at 1.84 Å, 2 Sm at 2.39 Å
O ×4 at 0.0000 0.8732 0.3071; neighbours 1 Ga at 1.81 Å, 2 Sm at 2.49 Å, 1 Sr at 2.61 Å
O ×4 at 0.3449 0.0000 0.6939; neighbours 1 Ga at 1.79 Å, 1 Sm at 2.32 Å, 2 Sr at 2.70 Å
Volume 166.0 Å³ per formula unit, formation energy -2.805 eV/atom

GaSnO3
Space group Amm2 (No. 38), 10 atoms in the conventional cell
Cell: a = 3.274 Å, b = 5.884 Å, c = 7.579 Å
Ga ×2 at 0.5000 0.5000 0.0524; neighbours 4 O at 1.84–1.87 Å
Sn ×2 at 0.0000 0.5000 0.6590; neighbours 5 O at 2.07–2.14 Å
O ×2 at 0.0000 0.5000 0.9323; neighbours 2 Ga at 1.87 Å, 1 Sn at 2.07 Å
O ×4 at 0.5000 0.7679 0.1781; neighbours 1 Ga at 1.84 Å, 2 Sn at 2.14 Å
Volume 73.0 Å³ per formula unit, formation energy -1.746 eV/atom

SrGa2O4
Space group P2_1/c (No. 14), 56 atoms in the conventional cell
Cell: a = 8.347 Å, b = 8.961 Å, c = 10.655 Å, β = 94.04 °
Sr ×4 at 0.4959 0.7120 0.1309; neighbours 7 O at 2.48–3.06 Å
Sr ×4 at 0.9636 0.7376 0.1507; neighbours 8 O at 2.45–3.20 Å
Ga ×4 at 0.3222 0.5560 0.3597; neighbours 4 O at 1.83–1.86 Å
Ga ×4 at 0.8042 0.9051 0.3902; neighbours 4 O at 1.83 Å
Ga ×4 at 0.2059 0.8922 0.3794; neighbours 4 O at 1.82–1.85 Å
Ga ×4 at 0.2794 0.0646 0.1303; neighbours 4 O at 1.83–1.85 Å
O ×4 at 0.3484 0.7439 0.4240; neighbours 2 Ga at 1.82 Å, 1 Sr at 2.48 Å
O ×4 at 0.2165 0.5792 0.2016; neighbours 2 Ga at 1.84 Å, 2 Sr at 2.57–2.77 Å
O ×4 at 0.2827 0.0651 0.4579; neighbours 2 Ga at 1.84 Å, 2 Sr at 2.51–2.76 Å
O ×4 at 0.7263 0.7495 0.2924; neighbours 2 Ga at 1.83–1.85 Å, 2 Sr at 2.51–2.58 Å
O ×4 at 0.1484 0.9407 0.2139; neighbours 2 Ga at 1.83 Å, 2 Sr at 2.45–3.20 Å
O ×4 at 0.5213 0.4885 0.3200; neighbours 2 Ga at 1.84 Å, 2 Sr at 2.54–2.84 Å
O ×4 at 0.0100 0.6610 0.9335; neighbours 2 Ga at 1.83 Å, 2 Sr at 2.47–3.14 Å
O ×4 at 0.2403 0.4142 0.4603; neighbours 2 Ga at 1.83 Å, 2 Sr at 2.55–3.06 Å
Volume 99.4 Å³ per formula unit, formation energy -2.619 eV/atom